## Relaxed crystal structure (calculated, from a machine-learned potential, ±0.05 eV per atom)

Sr3Sc3N5
Space group P-1 (No. 2), 22 atoms in the conventional cell
Cell: a = 6.204 Å, b = 7.698 Å, c = 9.078 Å, α = 108.07 °, β = 105.93 °, γ = 97.69 °
Sr ×2 at 0.7857 0.4327 0.5979
Sr ×2 at 0.6773 0.8549 0.8898
Sr ×2 at 0.6732 0.6251 0.1993
Sc ×2 at 0.8947 0.3079 0.9644
Sc ×2 at 0.7198 0.9595 0.5719
Sc ×2 at 0.1431 0.8683 0.7110
N ×2 at 0.9912 0.0909 0.8022
N ×2 at 0.8371 0.7108 0.5115
N ×2 at 0.7699 0.5165 0.8871
N ×2 at 0.4022 0.9208 0.6102
N ×2 at 0.2741 0.7560 0.8860
Volume 192.4 Å³ per formula unit, formation energy -14.41 eV per formula unit